Relaxed crystal structures (computed, ±5 kJ/mol per atom)

### LiV2O3F3
Space group P1 (No. 1), 27 atoms in the conventional cell
Cell: a = 4.986 Å, b = 5.039 Å, c = 13.332 Å, α = 89.84 °, β = 89.51 °, γ = 60.44 °
Li ×1 at 0.3539 0.3281 0.0385; neighbours 3 F at 1.94–2.13 Å, 3 O at 1.98–2.35 Å
Li ×1 at 0.0037 0.9947 0.7075; neighbours 3 F at 1.91–2.16 Å, 3 O at 1.99–2.29 Å
Li ×1 at 0.6649 0.6746 0.3725; neighbours 3 F at 1.90–2.20 Å, 3 O at 1.98–2.23 Å
V ×1 at 0.0291 0.0087 0.4854; neighbours 3 O at 1.65–2.10 Å, 3 F at 1.96–2.09 Å
V ×1 at 0.3328 0.2904 0.8205; neighbours 3 O at 1.65–1.96 Å, 3 F at 2.01–2.11 Å
V ×1 at 0.3572 0.3598 0.3289; neighbours 3 O at 1.63–2.16 Å, 3 F at 1.95–2.00 Å
V ×1 at 0.6860 0.6202 0.6624; neighbours 3 O at 1.63–2.19 Å, 3 F at 1.94–2.00 Å
V ×1 at 0.6439 0.6991 0.1512; neighbours 3 O at 1.69–2.12 Å, 3 F at 1.97–2.07 Å
V ×1 at 0.0213 0.9863 0.9980; neighbours 3 O at 1.67–1.96 Å, 3 F at 1.92–2.04 Å
O ×1 at 0.2401 0.0569 0.9188; neighbours 2 V at 1.67–1.96 Å, 1 Li at 2.35 Å
O ×1 at 0.0427 0.2785 0.4188; neighbours 2 V at 1.65–2.16 Å, 1 Li at 2.05 Å
O ×1 at 0.9883 0.3791 0.7526; neighbours 2 V at 1.80–1.85 Å, 1 Li at 1.99 Å
O ×1 at 0.5926 0.4049 0.2542; neighbours 2 V at 1.63–2.12 Å, 1 Li at 2.23 Å
O ×1 at 0.7289 0.3478 0.5865; neighbours 2 V at 1.63–2.10 Å, 1 Li at 2.29 Å
O ×1 at 0.2964 0.6600 0.4218; neighbours 2 V at 1.81–1.86 Å, 1 Li at 1.98 Å
O ×1 at 0.3509 0.7036 0.0872; neighbours 2 V at 1.69–1.96 Å, 1 Li at 1.99 Å
O ×1 at 0.7263 0.9592 0.0872; neighbours 2 V at 1.77–1.94 Å, 1 Li at 1.98 Å
O ×1 at 0.6114 0.0081 0.7560; neighbours 2 V at 1.65–2.19 Å, 1 Li at 2.02 Å
F ×1 at 0.6690 0.0307 0.4159; neighbours 1 Li at 1.90 Å, 2 V at 1.98–2.00 Å
F ×1 at 0.9713 0.6158 0.2595; neighbours 2 V at 1.95–2.07 Å, 1 Li at 2.05 Å
F ×1 at 0.6385 0.2708 0.9273; neighbours 1 Li at 1.96 Å, 2 V at 1.98–2.06 Å
F ×1 at 0.0707 0.6365 0.9254; neighbours 2 V at 1.92–2.11 Å, 1 Li at 2.13 Å
F ×1 at 0.9791 0.3383 0.0839; neighbours 1 Li at 1.94 Å, 2 V at 1.97–2.04 Å
F ×1 at 0.3595 0.6304 0.7512; neighbours 1 Li at 1.91 Å, 2 V at 1.98–2.01 Å
F ×1 at 0.3251 0.9527 0.5907; neighbours 2 V at 1.96–2.00 Å, 1 Li at 2.16 Å
F ×1 at 0.3906 0.0002 0.2542; neighbours 2 V at 1.97–2.00 Å, 1 Li at 2.20 Å
F ×1 at 0.9376 0.7595 0.5927; neighbours 2 V at 1.94–2.09 Å, 1 Li at 2.06 Å
Volume 97.1 Å³ per formula unit, formation energy −2373 kJ/mol

### CuAl2O4
Space group Imma (No. 74), 28 atoms in the conventional cell
Cell: a = 5.535 Å, b = 5.602 Å, c = 8.385 Å
Al ×4 at 0.0000 0.2500 0.8623; neighbours 4 O at 1.79 Å
Al ×4 at 0.5000 0.5000 0.0000; neighbours 6 O at 1.91–1.94 Å
Cu ×4 at 0.2500 0.7500 0.7500; neighbours 6 O at 1.96–2.23 Å
O ×8 at 0.5000 0.5050 0.7687; neighbours 2 Al at 1.80–1.94 Å, 2 Cu at 1.96 Å
O ×8 at 0.7657 0.2500 0.5154; neighbours 3 Al at 1.79–1.91 Å, 1 Cu at 2.23 Å
Volume 65.0 Å³ per formula unit, formation energy −1801 kJ/mol

### K2H6TeSO10
Space group P-1 (No. 2), 40 atoms in the conventional cell
Cell: a = 6.167 Å, b = 6.584 Å, c = 12.983 Å, α = 77.92 °, β = 89.94 °, γ = 63.09 °
K ×2 at 0.4265 0.2329 0.6485; neighbours 9 O at 2.68–3.55 Å
K ×2 at 0.8003 0.2597 0.1506; neighbours 8 O at 2.77–2.95 Å
Te ×1 at 0.0000 0.0000 0.5000; neighbours 6 O at 1.90–1.92 Å
Te ×1 at 0.5000 0.0000 0.0000; neighbours 6 O at 1.90–1.92 Å
H ×2 at 0.8731 0.6948 0.5689; neighbours 1 O at 0.98 Å
H ×2 at 0.7264 0.1471 0.8807; neighbours 1 O at 0.99 Å
H ×2 at 0.7194 0.6429 0.9354; neighbours 1 O at 0.99 Å
H ×2 at 0.6122 0.2516 0.3947; neighbours 1 O at 0.99 Å
H ×2 at 0.9342 0.1876 0.6472; neighbours 1 O at 0.98 Å
H ×2 at 0.1643 0.2600 0.8637; neighbours 1 O at 0.98 Å
S ×2 at 0.7519 0.5362 0.7490; neighbours 4 O at 1.47–1.48 Å
O ×2 at 0.8207 0.8277 0.5068; neighbours 1 H at 0.98 Å, 1 Te at 1.90 Å, 2 K at 2.73–3.55 Å
O ×2 at 0.9404 0.0382 0.6418; neighbours 1 H at 0.98 Å, 1 Te at 1.92 Å, 2 K at 2.84–2.94 Å
O ×2 at 0.7058 0.2831 0.4451; neighbours 1 H at 0.99 Å, 1 Te at 1.91 Å, 2 K at 2.89–3.19 Å
O ×2 at 0.6382 0.3819 0.7823; neighbours 1 S at 1.47 Å, 2 K at 2.75–2.95 Å
O ×2 at 0.4430 0.2250 0.2936; neighbours 1 S at 1.47 Å, 2 K at 2.68–2.94 Å
O ×2 at 0.9158 0.4531 0.6668; neighbours 1 S at 1.48 Å, 1 K at 2.84 Å
O ×2 at 0.3115 0.1125 0.8643; neighbours 1 H at 0.98 Å, 1 Te at 1.92 Å, 2 K at 2.87–2.92 Å
O ×2 at 0.7761 0.9984 0.9339; neighbours 1 H at 0.99 Å, 1 Te at 1.90 Å, 1 K at 2.77 Å
O ×2 at 0.6034 0.6848 0.9890; neighbours 1 H at 0.99 Å, 1 Te at 1.91 Å, 2 K at 2.86–2.92 Å
O ×2 at 0.9003 0.5302 0.8403; neighbours 1 S at 1.48 Å, 1 K at 2.78 Å
Volume 228.5 Å³ per formula unit, formation energy −2835 kJ/mol